## Relaxed crystal structure (computed, machine-learned potential, ±1.2 kcal/mol per atom)

MgPt2Ga
Space group Fm-3m (No. 225), 16 atoms in the conventional cell
Cell: a = 6.175 Å
Mg ×4 at 0.0000 0.5000 0.0000; neighbours 8 Pt at 2.67 Å, 6 Ga at 3.09 Å
Ga ×4 at 0.0000 0.0000 0.0000; neighbours 8 Pt at 2.67 Å, 6 Mg at 3.09 Å
Pt ×8 at 0.7500 0.2500 0.2500; neighbours 4 Mg at 2.67 Å, 4 Ga at 2.67 Å, 6 Pt at 3.09 Å
Volume 58.9 Å³ per formula unit, formation energy -65 kcal/mol
Same arrangement of atoms: VRu2Si, Er2RuCu, MnRh2Pb, LiCo2Ge